# Relaxed crystal structure (calculated, machine-learned potential, ±0.05 eV per atom)

### Sr3Ge2P4
Space group P2_1/c (No. 14), 36 atoms in the conventional cell
Cell: a = 7.414 Å, b = 18.038 Å, c = 7.224 Å, β = 112.01 °
Sr ×4 at 0.7160 0.6845 0.0110
Sr ×4 at 0.2392 0.5577 0.9944
Sr ×4 at 0.7569 0.5641 0.5119
Ge ×4 at 0.7124 0.3722 0.5263
Ge ×4 at 0.8137 0.2587 0.4092
P ×4 at 0.0085 0.5686 0.2611
P ×4 at 0.4903 0.5604 0.7431
P ×4 at 0.4528 0.8149 0.7808
P ×4 at 0.9967 0.2001 0.7186
Volume 223.9 Å³ per formula unit, formation energy -8.32 eV per formula unit